EPdGa2 (Cmcm), E = Tb, Dy, Ho, Er, Tm, Yb and Lu (calculated, machine-learned potential, ±0.05 eV per atom)

compound: TbPdGa2, DyPdGa2, HoPdGa2, ErPdGa2, TmPdGa2, YbPdGa2, LuPdGa2
a (Å): 4.381, 4.363, 4.353, 4.338, 4.331, 4.330, 4.304
b (Å): 10.053, 10.017, 9.990, 9.965, 9.945, 9.957, 9.903
c (Å): 6.567, 6.567, 6.554, 6.547, 6.543, 6.722, 6.536
volume per formula unit (Å³): 72.3, 71.8, 71.2, 70.8, 70.5, 72.5, 69.6
energy of formation (eV per formula unit): -3.58, -3.61, -3.63, -3.62, -3.58, -3.05, -3.46


Polymorphs of Pd2CuGa (±3 kJ/mol)

a) I4/mmm, 53.9 Å³ per formula unit, relative energy 0.0 kJ/mol
   Ga: 8 Pd at 2.61 Å, 4 Cu at 2.84 Å
   Cu: 8 Pd at 2.61 Å, 4 Ga at 2.84 Å
   Pd: 4 Cu at 2.61 Å, 4 Ga at 2.61 Å, 6 Pd at 2.84–3.34 Å

b) Fm-3m, 53.9 Å³ per formula unit, relative energy 5.2 kJ/mol
   Ga: 8 Pd at 2.60 Å, 6 Cu at 3.00 Å
   Cu: 8 Pd at 2.60 Å, 6 Ga at 3.00 Å
   Pd: 4 Cu at 2.60 Å, 4 Ga at 2.60 Å, 6 Pd at 3.00 Å


Crystal structure (±0.05 eV/atom)

### BaPdGe3
Space group I4mm (No. 107), 10 atoms in the conventional cell
Cell: a = 4.531 Å, c = 10.310 Å
Ba ×2 at 0.5000 0.5000 0.1038; neighbours 13 Ge at 3.37–4.10 Å, 5 Pd at 3.54–3.65 Å, 4 Ba at 4.53 Å
Ge ×4 at 0.5000 0.0000 0.3565; neighbours 2 Pd at 2.52 Å, 2 Ge at 2.72 Å, 4 Ba at 3.41–3.45 Å
Ge ×2 at 0.0000 0.0000 0.0017; neighbours 1 Pd at 2.56 Å, 4 Ge at 2.72 Å, 5 Ba at 3.37–4.10 Å
Pd ×2 at 0.0000 0.0000 0.2498; neighbours 5 Ge at 2.52–2.56 Å, 5 Ba at 3.54–3.65 Å
Volume 105.8 Å³ per formula unit, formation energy -0.616 eV/atom


GPdGe (Imm2), G = Tb, Dy, Ho, Er, Tm and Lu (±5 kJ/mol per atom)

TbPdGe: a 4.370 Å; b 20.912 Å; c 7.528 Å; volume per formula unit 57.3 Å³; G–Pd distance 2.93 Å; energy of formation −311 kJ/mol. DyPdGe: a 4.357 Å; b 20.773 Å; c 7.522 Å; volume per formula unit 56.7 Å³; G–Pd distance 2.93 Å; energy of formation −313 kJ/mol. HoPdGe: a 4.350 Å; b 20.660 Å; c 7.508 Å; volume per formula unit 56.2 Å³; G–Pd distance 2.92 Å; energy of formation −315 kJ/mol. ErPdGe: a 4.335 Å; b 20.570 Å; c 7.499 Å; volume per formula unit 55.7 Å³; G–Pd distance 2.91 Å; energy of formation −315 kJ/mol. TmPdGe: a 4.328 Å; b 20.488 Å; c 7.490 Å; volume per formula unit 55.3 Å³; G–Pd distance 2.90 Å; energy of formation −311 kJ/mol. LuPdGe: a 4.300 Å; b 20.325 Å; c 7.472 Å; volume per formula unit 54.4 Å³; G–Pd distance 2.88 Å; energy of formation −303 kJ/mol.


XPd2Ge2 (I4/mmm), X = La, Ce, Pr, Nd, Sm, Gd, Tb, Dy and Ho (±0.05 eV/atom)

LaPd2Ge2: a 4.320 Å; c 10.129 Å; volume per formula unit 94.5 Å³; energy of formation -0.924 eV/atom. CePd2Ge2: a 4.251 Å; c 10.122 Å; volume per formula unit 91.5 Å³; energy of formation -0.935 eV/atom. PrPd2Ge2: a 4.266 Å; c 10.121 Å; volume per formula unit 92.1 Å³; energy of formation -0.932 eV/atom. NdPd2Ge2: a 4.248 Å; c 10.133 Å; volume per formula unit 91.4 Å³; energy of formation -0.924 eV/atom. SmPd2Ge2: a 4.225 Å; c 10.136 Å; volume per formula unit 90.5 Å³; energy of formation -0.913 eV/atom. GdPd2Ge2: a 4.204 Å; c 10.128 Å; volume per formula unit 89.5 Å³; energy of formation -0.896 eV/atom. TbPd2Ge2: a 4.188 Å; c 10.132 Å; volume per formula unit 88.9 Å³; energy of formation -0.891 eV/atom. DyPd2Ge2: a 4.184 Å; c 10.122 Å; volume per formula unit 88.6 Å³; energy of formation -0.886 eV/atom. HoPd2Ge2: a 4.176 Å; c 10.115 Å; volume per formula unit 88.2 Å³; energy of formation -0.877 eV/atom.


Crystal structures

SrPd2Ge2
Space group I4/mmm (No. 139), 10 atoms in the conventional cell
Cell: a = 4.366 Å, c = 10.171 Å
Sr ×2 at 0.0000 0.0000 0.0000; neighbours 8 Pd at 3.35 Å, 10 Ge at 3.35–3.77 Å, 4 Sr at 4.37 Å
Ge ×4 at 0.5000 0.5000 0.1289; neighbours 4 Pd at 2.51 Å, 1 Ge at 2.62 Å, 5 Sr at 3.35–3.77 Å
Pd ×4 at 0.5000 0.0000 0.2500; neighbours 4 Ge at 2.51 Å, 4 Pd at 3.09 Å, 4 Sr at 3.35 Å
Volume 96.9 Å³ per formula unit, formation energy -0.731 eV/atom
Same arrangement of atoms: UNi2Ge2, LaPd2Si2, TmNi2P2, SrNi2As2

La2Si2O7
Space group P2_1/c (No. 14), 44 atoms in the conventional cell
Cell: a = 5.400 Å, b = 8.755 Å, c = 14.158 Å, β = 111.86 °
La ×4 at 0.3458 0.3908 0.5892; neighbours 9 O at 2.30–3.26 Å
La ×4 at 0.0226 0.1891 0.7677; neighbours 8 O at 2.43–2.78 Å
Si ×4 at 0.4138 0.5100 0.1798; neighbours 4 O at 1.61–1.63 Å
Si ×4 at 0.2923 0.7573 0.0281; neighbours 4 O at 1.61–1.64 Å
O ×4 at 0.3422 0.3315 0.1750; neighbours 1 Si at 1.61 Å, 2 La at 2.30–2.53 Å
O ×4 at 0.2475 0.5845 0.2427; neighbours 1 Si at 1.62 Å, 3 La at 2.43–2.77 Å
O ×4 at 0.7295 0.5384 0.2457; neighbours 1 Si at 1.63 Å, 3 La at 2.49–2.78 Å
O ×4 at 0.2210 0.7684 0.9076; neighbours 1 Si at 1.61 Å, 3 La at 2.44–3.26 Å
O ×4 at 0.3299 0.9179 0.5666; neighbours 2 Si at 1.62 Å
O ×4 at 0.0749 0.6517 0.5617; neighbours 1 Si at 1.63 Å, 3 La at 2.50–2.68 Å
O ×4 at 0.5699 0.6440 0.5783; neighbours 1 Si at 1.64 Å, 3 La at 2.49–2.59 Å
Volume 155.3 Å³ per formula unit, formation energy -3.596 eV/atom

RbSeBr3
Space group Pm-3m (No. 221), 5 atoms in the conventional cell
Cell: a = 5.400 Å
Rb ×1 at 0.5000 0.5000 0.5000; neighbours 12 Br at 3.82 Å
Se ×1 at 0.0000 0.0000 0.0000; neighbours 6 Br at 2.70 Å
Br ×3 at 0.0000 0.5000 0.0000; neighbours 2 Se at 2.70 Å, 4 Rb at 3.82 Å
Volume 157.4 Å³ per formula unit, formation energy -0.789 eV/atom
Same arrangement of atoms: CsCdBr3, PbGeO3, BaReO3, MgNiH3

K6MgFe2O6
Space group P1 (No. 1), 15 atoms in the conventional cell
Cell: a = 6.157 Å, b = 7.000 Å, c = 7.517 Å, α = 62.92 °, β = 75.49 °, γ = 81.95 °
K ×1 at 0.8087 0.5650 0.4475; neighbours 5 O at 2.57–2.91 Å
K ×1 at 0.0259 0.9009 0.5309; neighbours 3 O at 2.52–2.88 Å
K ×1 at 0.5307 0.7464 0.7909; neighbours 5 O at 2.56–2.98 Å
K ×1 at 0.9826 0.4126 0.0948; neighbours 5 O at 2.56–3.28 Å
K ×1 at 0.2908 0.3554 0.6863; neighbours 4 O at 2.67–3.02 Å
K ×1 at 0.5017 0.2099 0.2560; neighbours 6 O at 2.81–3.53 Å
Mg ×1 at 0.4265 0.8173 0.2040; neighbours 4 O at 1.90–2.07 Å
Fe ×1 at 0.0507 0.8975 0.0595; neighbours 3 O at 1.86–1.94 Å
Fe ×1 at 0.7570 0.1445 0.8119; neighbours 3 O at 1.84–1.95 Å
O ×1 at 0.4253 0.7597 0.4769; neighbours 1 Mg at 1.90 Å, 5 K at 2.52–2.86 Å
O ×1 at 0.7537 0.8583 0.0387; neighbours 2 Fe at 1.94 Å, 1 Mg at 2.07 Å, 4 K at 2.89–3.53 Å
O ×1 at 0.2170 0.0728 0.0984; neighbours 1 Fe at 1.86 Å, 1 Mg at 2.02 Å, 4 K at 2.60–2.88 Å
O ×1 at 0.7023 0.1716 0.5688; neighbours 1 Fe at 1.86 Å, 6 K at 2.60–3.28 Å
O ×1 at 0.7917 0.3848 0.8414; neighbours 1 Fe at 1.84 Å, 5 K at 2.56–3.02 Å
O ×1 at 0.2354 0.6433 0.1540; neighbours 1 Fe at 1.91 Å, 1 Mg at 2.01 Å, 4 K at 2.63–3.10 Å
Volume 279.1 Å³ per formula unit, formation energy -1.582 eV/atom

Tm2Fe17H3
Space group P6_3/mmc (No. 194), 44 atoms in the conventional cell
Cell: a = 8.520 Å, c = 8.248 Å
Tm ×2 at 0.6667 0.3333 0.7500; neighbours 3 H at 2.49 Å, 20 Fe at 2.93–3.21 Å
Tm ×2 at 0.0000 0.0000 0.7500; neighbours 3 H at 2.43 Å, 12 Fe at 3.02–3.11 Å
Fe ×12 at 0.0481 0.6715 0.7500; neighbours 1 H at 1.81 Å, 10 Fe at 2.39–2.73 Å, 2 Tm at 3.02–3.08 Å
Fe ×4 at 0.6667 0.3333 0.1056; neighbours 13 Fe at 2.38–2.73 Å, 1 Tm at 2.93 Å
Fe ×12 at 0.3322 0.1661 0.5177; neighbours 1 H at 1.92 Å, 9 Fe at 2.47–2.67 Å, 2 Tm at 3.11 Å
Fe ×6 at 0.0000 0.5000 0.5000; neighbours 10 Fe at 2.44–2.61 Å, 2 Tm at 3.21 Å
H ×6 at 0.3289 0.1645 0.7500; neighbours 4 Fe at 1.81–1.92 Å, 2 Tm at 2.43–2.49 Å
Volume 259.2 Å³ per formula unit, formation energy -0.035 eV/atom
Same arrangement of atoms: Er2Fe17H3, Ho2Fe17H3, Tb2Fe17H3, Y2Fe17H3

MgCuRu2P4O14
Space group P1 (No. 1), 22 atoms in the conventional cell
Cell: a = 4.996 Å, b = 6.737 Å, c = 8.530 Å, α = 90.20 °, β = 93.06 °, γ = 106.27 °
Mg ×1 at 0.4644 0.9252 0.0589; neighbours 5 O at 1.91–2.14 Å
Cu ×1 at 0.9988 0.0028 0.5013; neighbours 2 O at 1.94–1.96 Å
P ×1 at 0.3907 0.7313 0.7987; neighbours 4 O at 1.51–1.58 Å
P ×1 at 0.6112 0.2725 0.1990; neighbours 4 O at 1.51–1.58 Å
P ×1 at 0.0074 0.6574 0.2814; neighbours 4 O at 1.49–1.59 Å
P ×1 at 0.9849 0.3414 0.7206; neighbours 4 O at 1.49–1.60 Å
Ru ×1 at 0.4990 0.5014 0.5013; neighbours 6 O at 1.99–2.14 Å
Ru ×1 at 0.9916 0.0049 0.9967; neighbours 6 O at 2.06–2.15 Å
O ×1 at 0.1378 0.8356 0.1765; neighbours 1 P at 1.52 Å, 1 Mg at 1.91 Å, 1 Ru at 2.13 Å
O ×1 at 0.8492 0.1648 0.8214; neighbours 1 P at 1.49 Å, 1 Ru at 2.06 Å
O ×1 at 0.4680 0.7453 0.6297; neighbours 1 P at 1.51 Å, 1 Ru at 2.02 Å
O ×1 at 0.5300 0.2643 0.3678; neighbours 1 P at 1.51 Å, 1 Ru at 2.00 Å
O ×1 at 0.2121 0.5025 0.8316; neighbours 2 P at 1.58 Å
O ×1 at 0.7885 0.5006 0.1648; neighbours 2 P at 1.58 Å
O ×1 at 0.2304 0.8819 0.8430; neighbours 1 P at 1.52 Å, 1 Mg at 2.10 Å, 1 Ru at 2.13 Å
O ×1 at 0.7848 0.1189 0.1773; neighbours 1 P at 1.54 Å, 1 Mg at 1.98 Å, 1 Ru at 2.15 Å
O ×1 at 0.2157 0.5517 0.3411; neighbours 1 P at 1.49 Å, 1 Ru at 2.01 Å
O ×1 at 0.7899 0.4579 0.6555; neighbours 1 P at 1.50 Å, 1 Ru at 1.99 Å
O ×1 at 0.6316 0.7609 0.9248; neighbours 1 P at 1.54 Å, 1 Mg at 1.96 Å, 1 Ru at 2.13 Å
O ×1 at 0.3770 0.2180 0.0736; neighbours 1 P at 1.51 Å, 1 Ru at 2.12 Å, 1 Mg at 2.14 Å
O ×1 at 0.1593 0.2768 0.5941; neighbours 1 P at 1.56 Å, 1 Cu at 1.94 Å, 1 Ru at 2.12 Å
O ×1 at 0.8363 0.7282 0.4035; neighbours 1 P at 1.54 Å, 1 Cu at 1.96 Å, 1 Ru at 2.14 Å
Volume 275.1 Å³ per formula unit, formation energy -1.958 eV/atom


Polymorphs of TiPdGe (±1.9 kJ/mol)

A) Pnma, 45.9 Å³ per formula unit, energy above the lowest 0.0 kJ/mol
   Ti: 5 Ge at 2.65–2.79 Å, 6 Pd at 2.93–3.08 Å, 6 Ti at 3.34–3.84 Å
   Ge: 4 Pd at 2.45–2.58 Å, 5 Ti at 2.65–2.79 Å
   Pd: 4 Ge at 2.45–2.58 Å, 2 Pd at 2.81 Å, 6 Ti at 2.93–3.08 Å
B) P-62m, 46.1 Å³ per formula unit, energy above the lowest 9.7 kJ/mol
   Ti: 5 Ge at 2.71 Å, 6 Pd at 2.84–3.01 Å, 6 Ti at 3.42–3.71 Å
   Ge: 3 Pd at 2.47 Å, 6 Ti at 2.71 Å
   Ge: 6 Pd at 2.51 Å, 3 Ti at 2.71 Å
   Pd: 4 Ge at 2.47–2.51 Å, 6 Ti at 2.84–3.01 Å, 2 Pd at 2.93 Å


Crystal structures (±0.05 eV/atom)

Ba8Pd3Ge43
Space group R32 (No. 155), 162 atoms in the conventional cell
Cell: a = 15.269 Å, c = 18.556 Å
Ba ×6; neighbours 20 Ge at 3.36–3.69 Å
Ba ×9; neighbours 18 Ge at 3.44–4.02 Å, 2 Pd at 3.66 Å
Ba ×9; neighbours 18 Ge at 3.49–4.02 Å, 2 Pd at 3.67 Å
Ge ×18; neighbours 4 Ge at 2.50–2.55 Å, 3 Ba at 3.56–3.84 Å
Ge ×18; neighbours 1 Pd at 2.41 Å, 3 Ge at 2.50–2.61 Å, 4 Ba at 3.44–3.84 Å
Ge ×18; neighbours 1 Pd at 2.41 Å, 3 Ge at 2.52–2.55 Å, 4 Ba at 3.61–3.94 Å
Ge ×18; neighbours 4 Ge at 2.49–2.61 Å, 3 Ba at 3.52–3.60 Å
Ge ×6; neighbours 4 Ge at 2.43–2.50 Å, 1 Ba at 3.45 Å
Ge ×6; neighbours 4 Ge at 2.50–2.52 Å, 4 Ba at 3.36–3.73 Å
Ge ×18; neighbours 4 Ge at 2.49–2.52 Å, 4 Ba at 3.42–4.02 Å
Ge ×18; neighbours 4 Ge at 2.47–2.53 Å, 3 Ba at 3.45–4.02 Å
Ge ×9; neighbours 4 Ge at 2.52–2.55 Å, 4 Ba at 3.95–3.98 Å
Pd ×9; neighbours 4 Ge at 2.41 Å, 4 Ba at 3.66 Å
Volume 1248.9 Å³ per formula unit, formation energy -0.308 eV/atom

Rb2LiTbCl6
Space group Fm-3m (No. 225), 40 atoms in the conventional cell
Cell: a = 10.263 Å
Rb ×8; neighbours 12 Cl at 3.63 Å
Li ×4; neighbours 6 Cl at 2.51 Å
Tb ×4; neighbours 6 Cl at 2.62 Å
Cl ×24; neighbours 1 Li at 2.51 Å, 1 Tb at 2.62 Å, 4 Rb at 3.63 Å
Volume 270.2 Å³ per formula unit, formation energy -2.426 eV/atom
Same arrangement of atoms: Cs2AgPrF6, K2NaFeF6, Rb2YAuI6, Sr2LuVO6

LuScFe2O6
Space group P3 (No. 143), 30 atoms in the conventional cell
Cell: a = 5.848 Å, c = 11.574 Å
Lu ×1; neighbours 7 O at 2.22–2.46 Å
Lu ×1; neighbours 7 O at 2.21–2.48 Å
Lu ×1; neighbours 7 O at 2.23–2.42 Å
Sc ×1; neighbours 7 O at 2.14–2.55 Å
Sc ×1; neighbours 7 O at 2.13–2.34 Å
Sc ×1; neighbours 7 O at 2.14–2.29 Å
Fe ×3; neighbours 5 O at 1.92–1.97 Å
Fe ×3; neighbours 5 O at 1.92–1.98 Å
O ×1; neighbours 3 Fe at 1.97 Å, 1 Lu at 2.46 Å
O ×1; neighbours 3 Fe at 1.97 Å, 1 Lu at 2.48 Å
O ×1; neighbours 3 Fe at 1.98 Å, 1 Lu at 2.42 Å
O ×1; neighbours 3 Fe at 1.95 Å, 1 Sc at 2.55 Å
O ×3; neighbours 1 Fe at 1.94 Å, 1 Sc at 2.13 Å, 2 Lu at 2.21 Å
O ×3; neighbours 1 Fe at 1.94 Å, 2 Sc at 2.14 Å, 1 Lu at 2.23 Å
O ×1; neighbours 3 Fe at 1.96 Å, 1 Sc at 2.34 Å
O ×1; neighbours 3 Fe at 1.96 Å, 1 Sc at 2.29 Å
O ×3; neighbours 1 Fe at 1.92 Å, 1 Sc at 2.17 Å, 2 Lu at 2.24 Å
O ×3; neighbours 1 Fe at 1.92 Å, 2 Sc at 2.16–2.20 Å, 1 Lu at 2.25 Å
Volume 114.3 Å³ per formula unit, formation energy -2.852 eV/atom


Crystal structures (±1.2 kcal/mol per atom)

### NaPd3H2
Space group Cmmm (No. 65), 12 atoms in the conventional cell
Cell: a = 5.599 Å, b = 8.533 Å, c = 2.795 Å
Na ×2 at 0.5000 0.5000 0.0000; neighbours 2 H at 2.43 Å
H ×4 at 0.5000 0.7851 0.0000; neighbours 5 Pd at 1.83–2.00 Å, 1 Na at 2.43 Å
Pd ×2 at 0.0000 0.5000 0.0000; neighbours 2 H at 1.83 Å
Pd ×4 at 0.7500 0.7500 0.5000; neighbours 4 H at 2.00 Å
Volume 66.8 Å³ per formula unit, formation energy -21 kcal/mol

---

### YMnW2O8
Space group P-1 (No. 2), 24 atoms in the conventional cell
Cell: a = 5.053 Å, b = 5.672 Å, c = 10.033 Å, α = 91.77 °, β = 94.87 °, γ = 90.96 °
Y ×2 at 0.7771 0.7093 0.7613; neighbours 8 O at 2.18–3.10 Å
Mn ×2 at 0.2537 0.2808 0.7636; neighbours 6 O at 2.07–2.64 Å
W ×2 at 0.7491 0.1824 0.5045; neighbours 6 O at 1.77–2.14 Å
W ×2 at 0.7517 0.1839 0.9913; neighbours 6 O at 1.85–2.16 Å
O ×2 at 0.6220 0.3779 0.8575; neighbours 1 W at 1.85 Å, 1 Mn at 2.07 Å, 1 Y at 2.30 Å
O ×2 at 0.9121 0.3794 0.6290; neighbours 1 W at 1.79 Å, 1 Mn at 2.19 Å, 1 Y at 2.40 Å
O ×2 at 0.5364 0.9025 0.3919; neighbours 2 W at 1.91–2.14 Å, 1 Mn at 2.20 Å, 1 Y at 3.10 Å
O ×2 at 0.9749 0.9446 0.1193; neighbours 2 W at 1.98–2.16 Å, 1 Mn at 2.15 Å, 1 Y at 2.53 Å
O ×2 at 0.1347 0.5854 0.8790; neighbours 1 W at 1.86 Å, 1 Mn at 2.17 Å, 1 Y at 2.21 Å
O ×2 at 0.4016 0.6262 0.6149; neighbours 1 W at 1.77 Å, 1 Y at 2.33 Å, 1 Mn at 2.64 Å
O ×2 at 0.5397 0.8958 0.9002; neighbours 2 W at 1.96–2.08 Å, 1 Y at 2.18 Å
O ×2 at 0.9575 0.8973 0.5977; neighbours 2 W at 1.92–2.14 Å, 1 Y at 2.23 Å
Volume 143.2 Å³ per formula unit, formation energy -718 kcal/mol


Polymorphs of PdH4N2O8 (±2 kcal/mol)

A) Pbca, 148.9 Å³ per formula unit, relative energy 0.0 kcal/mol
   H: 1 O at 0.98 Å
   H: 1 O at 0.98 Å
   Pd: 4 O at 1.99–2.02 Å
   N: 3 O at 1.22–1.31 Å
   O: 2 H at 0.98 Å, 1 Pd at 2.02 Å
   O: 1 N at 1.31 Å, 1 Pd at 1.99 Å
   O: 1 N at 1.22 Å
   O: 1 N at 1.23 Å

B) P2_1/c, 148.9 Å³ per formula unit, relative energy 0.1 kcal/mol
   H: 1 O at 0.98 Å
   H: 1 O at 0.98 Å
   Pd: 4 O at 2.00–2.02 Å
   N: 3 O at 1.21–1.32 Å
   O: 1 N at 1.32 Å, 1 Pd at 2.00 Å
   O: 1 N at 1.23 Å
   O: 1 N at 1.21 Å
   O: 2 H at 0.98 Å, 1 Pd at 2.02 Å